# KI polymorphs (calculated, from a machine-learned potential, ±0.3 kcal/mol)

a) Fm-3m, 85.1 Å³ per formula unit, relative energy 0.0 kcal/mol; a = 6.983 Å
   K (0.500, 0.500, 0.000): 6 I at 3.49 Å
   I (0.000, 0.500, 0.000): 6 K at 3.49 Å
b) Pm-3m, 75.2 Å³ per formula unit, relative energy 2.4 kcal/mol; a = 4.222 Å
   K (0.000, 0.000, 0.000): 8 I at 3.66 Å
   I (0.500, 0.500, 0.500): 8 K at 3.66 Å
c) Cmcm, 85.3 Å³ per formula unit, relative energy 1.0 kcal/mol; a = 4.843 Å, b = 8.328 Å, c = 8.464 Å
   K (0.500, 0.000, 0.500): 6 I at 3.50 Å
   I (0.000, 0.835, 0.750): 6 K at 3.50 Å

* * *

# KIBr2O polymorphs (±0.8 kcal/mol)

A) P1, 146.8 Å³ per formula unit, relative energy 0.0 kcal/mol; a = 4.431 Å, b = 11.465 Å, c = 11.639 Å, α = 89.9 °, β = 83.4 °, γ = 90.0 °
   K: 1 to 2 O at 2.73–3.34 Å, 6 to 7 Br at 3.29–4.18 Å, 1 to 2 I at 3.78–4.17 Å
   I: 0 to 2 O at 1.79 Å, 2 Br at 2.57–2.91 Å, 0 to 3 K at 3.78–4.17 Å
   Br: 1 I at 2.57–2.91 Å, 2 to 4 K at 3.29–4.18 Å
   O: 1 I at 1.79 Å, 1 to 2 K at 2.73–3.34 Å
B) P1, 155.4 Å³ per formula unit, relative energy 15.0 kcal/mol; a = 4.213 Å, b = 12.365 Å, c = 12.731 Å, α = 72.2 °, β = 82.2 °, γ = 81.5 °
   K: 1 to 2 O at 2.53–2.75 Å, 4 to 6 Br at 3.25–3.77 Å, 1 to 4 I at 3.91–4.33 Å
   I: 0 to 2 O at 1.79 Å, 2 Br at 2.68–2.75 Å, 0 to 4 K at 3.91–4.33 Å
   Br: 1 I at 2.68–2.75 Å, 0 to 4 K at 3.25–3.77 Å, 0 to 1 O at 1.75 Å
   O: 0 to 1 Br at 1.75 Å, 1 to 2 K at 2.53–2.75 Å, 0 to 1 I at 1.79 Å

* * *

# KIO2 polymorphs (±0.6 kcal/mol)

a) Amm2, 79.3 Å³ per formula unit, relative energy 1.3 kcal/mol; a = 3.895 Å, b = 6.369 Å, c = 6.397 Å
   K (0.500, 0.000, 0.527): 8 O at 2.90–3.11 Å
   I (0.000, 0.000, 0.031): 2 O at 1.88 Å
   O (0.000, 0.726, 0.721): 1 I at 1.88 Å, 4 K at 2.90–3.11 Å
b) I-42d, 79.9 Å³ per formula unit, relative energy 0.0 kcal/mol; a = 7.028 Å, c = 12.947 Å
   K (0.443, 0.750, 0.625): 6 O at 2.72–2.78 Å
   I (0.049, 0.250, 0.625): 2 O at 1.88 Å
   O (0.220, 0.058, 0.664): 1 I at 1.88 Å, 3 K at 2.72–2.78 Å

* * *

# KIO2F2 polymorphs (±7 meV/atom)

a) Pc, 102.5 Å³ per formula unit, energy above the lowest 9 meV/atom; a = 5.564 Å, b = 8.520 Å, c = 8.660 Å, β = 92.2 °
   K: 4 to 5 F at 2.56–3.32 Å, 4 O at 2.71–3.15 Å
   I: 2 O at 1.77 Å, 2 F at 1.99 Å
   O: 1 I at 1.77 Å, 2 K at 2.71–3.15 Å
   F: 1 I at 1.99 Å, 2 to 3 K at 2.56–3.32 Å
b) Pca2_1, 102.7 Å³ per formula unit, energy above the lowest 0 meV/atom; a = 8.250 Å, b = 6.034 Å, c = 8.250 Å
   K: 5 F at 2.62–3.02 Å, 4 O at 2.70–3.31 Å
   I: 2 O at 1.77 Å, 2 F at 1.98–2.02 Å
   O: 1 I at 1.77 Å, 2 K at 2.70–3.31 Å
   F: 1 I at 1.98–2.02 Å, 2 to 3 K at 2.62–3.02 Å

* * *

# KIn5S8 polymorphs (±2 kcal/mol)

A) C2/m, 324.0 Å³ per formula unit, energy above the lowest 0.1 kcal/mol; a = 18.853 Å, b = 3.839 Å, c = 9.182 Å, β = 102.8 °
   K: 8 S at 3.22–3.68 Å
   In: 6 S at 2.41–3.23 Å
   S: 3 to 5 In at 2.41–3.23 Å, 0 to 2 K at 3.22–3.68 Å

B) Cm, 324.9 Å³ per formula unit, energy above the lowest 0.0 kcal/mol; a = 18.917 Å, b = 3.836 Å, c = 9.182 Å, β = 102.8 °
   K: 7 S at 3.22–3.85 Å
   In: 6 S at 2.41–3.27 Å
   S: 3 to 5 In at 2.41–3.27 Å, 0 to 2 K at 3.22–3.85 Å

* * *

# KLaCO4 polymorphs (±7 meV/atom)

1) Pcca, 98.3 Å³ per formula unit, energy above the lowest 0 meV/atom; a = 5.644 Å, b = 12.330 Å, c = 5.650 Å
   K (0.000, 0.894, 0.750): 9 O at 2.63–2.92 Å
   La (0.000, 0.398, 0.250): 8 O at 2.34–2.74 Å
   C (0.000, 0.788, 0.250): 3 O at 1.28 Å
   O (0.500, 0.108, 0.250): 1 C at 1.28 Å, 5 K at 2.63–2.83 Å
   O (0.640, 0.736, 0.610): 1 C at 1.29 Å, 2 La at 2.74 Å, 2 K at 2.92 Å
   O (0.750, 0.500, 0.995): 4 La at 2.34–2.38 Å

2) Pmmn, 101.8 Å³ per formula unit, energy above the lowest 84 meV/atom; a = 3.631 Å, b = 4.691 Å, c = 11.948 Å; origin choice 2
   K (0.750, 0.750, 0.608): 9 O at 2.59–2.97 Å
   La (0.750, 0.750, 0.902): 8 O at 2.31–2.70 Å
   C (0.750, 0.750, 0.283): 3 O at 1.28 Å
   O (0.750, 0.750, 0.391): 1 C at 1.29 Å, 5 K at 2.59–2.97 Å
   O (0.250, 0.750, 0.022): 4 La at 2.31–2.52 Å
   O (0.750, 0.512, 0.230): 1 C at 1.28 Å, 2 La at 2.70 Å, 2 K at 2.92 Å